## Relaxed crystal structure (calculated, ±0.05 eV/atom)

LuHfIr2
Space group I4/mmm (No. 139), 8 atoms in the conventional cell
Cell: a = 4.735 Å, c = 6.321 Å
Lu ×2; neighbours 8 Ir at 2.85 Å, 6 Hf at 3.16–3.35 Å, 8 Lu at 4.60 Å
Hf ×2; neighbours 8 Ir at 2.85 Å, 6 Lu at 3.16–3.35 Å
Ir ×4; neighbours 4 Lu at 2.85 Å, 4 Hf at 2.85 Å, 6 Ir at 3.16–3.35 Å
Volume 70.8 Å³ per formula unit, formation energy -0.907 eV/atom